## Lowest-energy products of mixtures of solids, 0 K (calculated)

BiF3 + Ce → Bi + CeF3
Formation energies (kcal/mol): BiF3 −219; Ce 0; Bi 0; CeF3 −409.
ΔE = 1×(0) + 1×(−409) − 1×(−219) − 1×(0) = −190 ± 2 kcal/mol

Al2Te3 + Sb2Te3: no products of lower energy found

Tm2Se3 + Al: no products of lower energy found

ScI3 + PtI4: no products of lower energy found

SnBr2 + Ir: no products of lower energy found

3 Ag2O + 7 Tb2O3 → 6 Ag + 2 Tb7O12
Formation energies (kcal/mol): Ag2O −8.3; Tb2O3 −444.4; Ag 0.0; Tb7O12 −1616.5.
ΔE = 6×(0.0) + 2×(−1616.5) − 3×(−8.3) − 7×(−444.4) ≈ −97 ± 18 kcal/mol

2 Zr3N4 + 5 Er → 5 ErN + 3 Zr2N
Formation energies (kcal/mol): Zr3N4 −271.74; Er 0.00; ErN −90.15; Zr2N −92.30.
ΔE = 5×(−90.15) + 3×(−92.30) − 2×(−271.74) − 5×(0.00) ≈ −184 ± 40 kcal/mol

NbI5 + PrI3: no products of lower energy found

* * *

BiF3 + Sc = Bi + ScF3
Formation energies (kJ/mol): BiF3 -914.3; Sc 0.0; Bi 0.0; ScF3 -1652.7.
ΔE = 1×(0.0) + 1×(-1652.7) − 1×(-914.3) − 1×(0.0) ≈ -738 ± 10 kJ/mol

BaF2 + RuF3: no products of lower energy found

EuF2 + 2 Li = Eu + 2 LiF
Formation energies (kJ/mol): EuF2 -1205.4; Li 0.0; Eu 0.0; LiF -619.8.
ΔE = 1×(0.0) + 2×(-619.8) − 1×(-1205.4) − 2×(0.0) ≈ -34 ± 10 kJ/mol

Na2O + Rh: no products of lower energy found

K2S + 2 Li = 2 K + Li2S
Formation energies (kJ/mol): K2S -363; Li 0; K 0; Li2S -447.
ΔE = 2×(0) + 1×(-447) − 1×(-363) − 2×(0) = -84 ± 16 kJ/mol

3 HgF2 + 2 Tb = 3 Hg + 2 TbF3
Formation energies (kJ/mol): HgF2 -445.9; Tb 0.0; Hg 0.0; TbF3 -1698.3.
ΔE = 3×(0.0) + 2×(-1698.3) − 3×(-445.9) − 2×(0.0) ≈ -2059 ± 20 kJ/mol

PdTe2 + Bi2Te3: no products of lower energy found

CO2 + UO3 = UCO5
Formation energies (kJ/mol): CO2 -427; UO3 -1243; UCO5 -1714.
ΔE = 1×(-1714) − 1×(-427) − 1×(-1243) = -44 ± 11 kJ/mol